Relaxed crystal structures (calculated, machine-learned potential, ±0.03 eV per atom)

B
Space group P1 (No. 1), 108 atoms in the conventional cell
Cell: a = 9.552 Å, b = 9.667 Å, c = 12.454 Å, α = 91.73 °, β = 111.68 °, γ = 118.28 °
B: neighbours 4 to 7 B at 1.57–2.01 Å
Volume 8.4 Å³ per formula unit, formation energy 0.47 eV per formula unit

---

Na2LiTbCl6
Space group Fm-3m (No. 225), 40 atoms in the conventional cell
Cell: a = 10.150 Å
Na ×8 at 0.2500 0.2500 0.7500
Li ×4 at 0.5000 0.0000 0.0000
Tb ×4 at 0.0000 0.0000 0.0000
Cl ×24 at 0.2567 0.0000 0.0000
Volume 261.4 Å³ per formula unit, formation energy -21.83 eV per formula unit
Same arrangement of atoms: KTl2MoF6, Na2AgAuCl6, Na2HgMnF6